## Relaxed crystal structures (calculated, ±5 kJ/mol per atom)

SmFe4P12
Space group Im-3 (No. 204), 34 atoms in the conventional cell
Cell: a = 7.767 Å
Sm ×2 at 0.5000 0.5000 0.5000; neighbours 12 P at 2.98 Å, 8 Fe at 3.36 Å
Fe ×8 at 0.7500 0.7500 0.7500; neighbours 6 P at 2.24 Å, 2 Sm at 3.36 Å
P ×24 at 0.6495 0.5000 0.8527; neighbours 2 Fe at 2.24 Å, 2 P at 2.29–2.32 Å, 1 Sm at 2.98 Å
Volume 234.3 Å³ per formula unit, formation energy -992 kJ/mol

V7C2N2O16
Space group P-1 (No. 2), 54 atoms in the conventional cell
Cell: a = 6.096 Å, b = 6.096 Å, c = 18.692 Å, α = 83.34 °, β = 88.85 °, γ = 90.00 °
V ×2 at 0.9074 0.4846 0.3320; neighbours 6 O at 1.58–2.36 Å
V ×2 at 0.3366 0.7182 0.3259; neighbours 6 O at 1.57–2.49 Å
V ×2 at 0.6447 0.6136 0.1718; neighbours 6 O at 1.57–2.55 Å
V ×2 at 0.4769 0.2641 0.3260; neighbours 6 O at 1.57–2.53 Å
V ×2 at 0.9094 0.0147 0.2493; neighbours 4 O at 1.79 Å
V ×2 at 0.1906 0.4726 0.1733; neighbours 6 O at 1.57–2.47 Å
V ×2 at 0.4142 0.0449 0.1665; neighbours 6 O at 1.58–2.36 Å
C ×2 at 0.9485 0.0702 0.0215; neighbours 1 N at 1.16 Å, 1 C at 1.38 Å
C ×2 at 0.9241 0.9579 0.4782; neighbours 1 N at 1.16 Å, 1 C at 1.38 Å
N ×2 at 0.8630 0.1878 0.0576; neighbours 1 C at 1.16 Å
N ×2 at 0.7969 0.8882 0.4415; neighbours 1 C at 1.16 Å
O ×2 at 0.4089 0.0011 0.2936; neighbours 3 V at 1.81–2.36 Å
O ×2 at 0.2182 0.4230 0.3058; neighbours 4 V at 1.87–2.47 Å
O ×2 at 0.9140 0.5329 0.2048; neighbours 3 V at 1.81–2.36 Å
O ×2 at 0.3431 0.7262 0.1925; neighbours 4 V at 1.88–2.49 Å
O ×2 at 0.7100 0.9191 0.1913; neighbours 3 V at 1.79–2.00 Å
O ×2 at 0.5985 0.5685 0.3087; neighbours 4 V at 1.88–2.55 Å
O ×2 at 0.3298 0.7099 0.4101; neighbours 1 V at 1.57 Å
O ×2 at 0.4032 0.0674 0.0817; neighbours 1 V at 1.58 Å
O ×2 at 0.7895 0.2001 0.3062; neighbours 3 V at 1.79–1.99 Å
O ×2 at 0.0248 0.7910 0.3067; neighbours 3 V at 1.79–2.00 Å
O ×2 at 0.4896 0.3466 0.1900; neighbours 4 V at 1.88–2.53 Å
O ×2 at 0.9110 0.4386 0.4168; neighbours 1 V at 1.58 Å
O ×2 at 0.1186 0.1538 0.1928; neighbours 3 V at 1.79–1.99 Å
O ×2 at 0.1766 0.5129 0.0891; neighbours 1 V at 1.57 Å
O ×2 at 0.6716 0.6444 0.0876; neighbours 1 V at 1.57 Å
O ×2 at 0.4602 0.2145 0.4101; neighbours 1 V at 1.57 Å
Volume 344.9 Å³ per formula unit, formation energy -4908 kJ/mol